# Crystal structures (computed, ±0.05 eV per atom)

Mo2SbO8
Space group P1 (No. 1), 22 atoms in the conventional cell
Cell: a = 4.976 Å, b = 5.439 Å, c = 11.253 Å, α = 96.62 °, β = 93.32 °, γ = 91.14 °
Sb ×1 at 0.4453 0.2768 0.0540
Sb ×1 at 0.6855 0.7707 0.9716
Mo ×1 at 0.5406 0.2962 0.7100
Mo ×1 at 0.4256 0.7027 0.2827
Mo ×1 at 0.9491 0.1818 0.2880
Mo ×1 at 0.0084 0.8069 0.6841
O ×1 at 0.3364 0.9565 0.9707
O ×1 at 0.7708 0.5878 0.7554
O ×1 at 0.7442 0.0669 0.7719
O ×1 at 0.8826 0.7832 0.5425
O ×1 at 0.2391 0.3553 0.1958
O ×1 at 0.1621 0.8675 0.2177
O ×1 at 0.1420 0.1901 0.4155
O ×1 at 0.3229 0.6483 0.4167
O ×1 at 0.2172 0.1063 0.7054
O ×1 at 0.2696 0.5956 0.6853
O ×1 at 0.4447 0.4393 0.9109
O ×1 at 0.6813 0.9458 0.3208
O ×1 at 0.7670 0.1192 0.1019
O ×1 at 0.6024 0.6090 0.1193
O ×1 at 0.7500 0.4391 0.3136
O ×1 at 0.6131 0.2552 0.5663
Volume 151.0 Å³ per formula unit, formation energy -19.09 eV per formula unit

---

LiMg6BiO8
Space group P4/mmm (No. 123), 16 atoms in the conventional cell
Cell: a = 4.352 Å, c = 8.738 Å
Li ×1 at 0.0000 0.0000 0.0000
Mg ×1 at 0.0000 0.0000 0.5000
Mg ×1 at 0.5000 0.5000 0.5000
Mg ×4 at 0.0000 0.5000 0.2631
Bi ×1 at 0.5000 0.5000 0.0000
O ×2 at 0.0000 0.0000 0.2624
O ×2 at 0.5000 0.5000 0.2695
O ×2 at 0.0000 0.5000 0.0000
O ×2 at 0.0000 0.5000 0.5000
Volume 165.5 Å³ per formula unit, formation energy -41.27 eV per formula unit

---

BaZnCl4
Space group Pnna (No. 52), 24 atoms in the conventional cell
Cell: a = 7.212 Å, b = 9.788 Å, c = 9.462 Å
Ba ×4 at 0.8186 0.7500 0.7500
Zn ×4 at 0.7500 0.5000 0.1783
Cl ×8 at 0.0057 0.9622 0.1864
Cl ×8 at 0.3378 0.1858 0.5516
Volume 167.0 Å³ per formula unit, formation energy -13.38 eV per formula unit

---

PtH8O6
Space group P1 (No. 1), 30 atoms in the conventional cell
Cell: a = 5.442 Å, b = 5.460 Å, c = 7.315 Å, α = 88.85 °, β = 88.28 °, γ = 85.21 °
H ×1 at 0.0676 0.3825 0.1757
H ×1 at 0.6478 0.9235 0.3373
H ×1 at 0.7511 0.1834 0.2531
H ×1 at 0.8860 0.6325 0.8483
H ×1 at 0.1449 0.4701 0.8444
H ×1 at 0.2546 0.8439 0.7565
H ×1 at 0.5260 0.8466 0.6657
H ×1 at 0.4443 0.4550 0.9979
H ×1 at 0.5395 0.5819 0.4875
H ×1 at 0.7579 0.6063 0.0953
H ×1 at 0.3863 0.2343 0.3899
H ×1 at 0.3502 0.1992 0.6004
H ×1 at 0.1744 0.8449 0.2039
H ×1 at 0.0316 0.9436 0.4797
H ×1 at 0.9532 0.0399 0.9764
H ×1 at 0.8367 0.1703 0.7050
Pt ×1 at 0.9838 0.5004 0.5042
Pt ×1 at 0.5069 0.0022 0.0010
O ×1 at 0.9169 0.4042 0.2536
O ×1 at 0.6092 0.0689 0.2547
O ×1 at 0.0448 0.5957 0.7672
O ×1 at 0.3983 0.9443 0.7463
O ×1 at 0.3209 0.3333 0.9994
O ×1 at 0.6635 0.6965 0.5054
O ×1 at 0.6759 0.6654 0.9835
O ×1 at 0.3268 0.3225 0.5010
O ×1 at 0.1901 0.8649 0.0702
O ×1 at 0.1415 0.8064 0.4306
O ×1 at 0.8177 0.1433 0.9195
O ×1 at 0.8412 0.1864 0.5691
Volume 108.2 Å³ per formula unit, formation energy -14.04 eV per formula unit

---

Na2SnO3
Space group P6_3/mcm (No. 193), 24 atoms in the conventional cell
Cell: a = 5.483 Å, c = 10.989 Å
Na ×6 at 0.6796 0.6796 0.7500
Na ×2 at 0.0000 0.0000 0.5000
Sn ×4 at 0.6667 0.3333 0.5000
O ×12 at 0.6310 0.6310 0.1047
Volume 71.5 Å³ per formula unit, formation energy -12.02 eV per formula unit

---

Ba2MgFe2B2P4O18
Space group P-1 (No. 2), 29 atoms in the conventional cell
Cell: a = 5.304 Å, b = 8.080 Å, c = 8.201 Å, α = 89.77 °, β = 87.98 °, γ = 80.39 °
Ba ×2 at 0.2224 0.1200 0.8131
Mg ×1 at 0.0000 0.5000 0.5000
Fe ×2 at 0.7607 0.8019 0.7103
B ×2 at 0.6128 0.4578 0.7588
P ×2 at 0.7044 0.2964 0.0644
P ×2 at 0.7217 0.1891 0.5583
O ×2 at 0.9513 0.1882 0.1142
O ×2 at 0.5155 0.8052 0.9317
O ×2 at 0.6382 0.4567 0.1704
O ×2 at 0.7621 0.3521 0.8874
O ×2 at 0.6055 0.1329 0.4086
O ×2 at 0.9748 0.2544 0.5216
O ×2 at 0.7708 0.0519 0.6891
O ×2 at 0.5264 0.3356 0.6418
O ×2 at 0.7681 0.5598 0.6840
Volume 346.4 Å³ per formula unit, formation energy -79.77 eV per formula unit